Crystal structures (computed, ±5 kJ/mol per atom)

### MoH8N2O4
Space group C2/m (No. 12), 60 atoms in the conventional cell
Cell: a = 12.026 Å, b = 7.090 Å, c = 7.686 Å, β = 115.63 °
Mo ×4 at 0.7114 0.5000 0.7545; neighbours 4 O at 1.74–1.96 Å, 1 N at 2.37 Å
H ×4 at 0.9691 0.5000 0.8188; neighbours 1 N at 1.02 Å
H ×4 at 0.1665 0.5000 0.8870; neighbours 1 O at 0.96 Å
H ×8 at 0.1097 0.6139 0.3847; neighbours 1 N at 1.02 Å
H ×4 at 0.6313 0.5000 0.0993; neighbours 1 N at 1.04 Å
H ×8 at 0.3064 0.6167 0.6887; neighbours 1 N at 1.03 Å
H ×4 at 0.4424 0.5000 0.7592; neighbours 1 N at 1.03 Å
N ×4 at 0.8888 0.5000 0.6953; neighbours 3 H at 1.02 Å, 1 Mo at 2.37 Å
N ×4 at 0.6436 0.5000 0.2417; neighbours 4 H at 1.03 Å
O ×4 at 0.6092 0.5000 0.8632; neighbours 1 Mo at 1.76 Å
O ×8 at 0.8251 0.2028 0.3872; neighbours 1 Mo at 1.74 Å
O ×4 at 0.8553 0.5000 0.0062; neighbours 1 H at 0.96 Å, 1 Mo at 1.96 Å
Volume 147.7 Å³ per formula unit, formation energy -1334 kJ/mol

---

### Mo4H14N2O17
Space group P2_1/c (No. 14), 148 atoms in the conventional cell
Cell: a = 10.363 Å, b = 7.821 Å, c = 19.640 Å, β = 114.39 °
Mo ×4 at 0.9238 0.4620 0.8458; neighbours 7 O at 1.69–2.26 Å
Mo ×4 at 0.6542 0.4213 0.8876; neighbours 6 O at 1.70–2.29 Å
Mo ×4 at 0.7113 0.3300 0.0579; neighbours 6 O at 1.70–2.32 Å
Mo ×4 at 0.9866 0.2797 0.0125; neighbours 6 O at 1.70–2.42 Å
H ×4 at 0.8754 0.1562 0.1832; neighbours 1 O at 0.98 Å
H ×4 at 0.7833 0.0134 0.1250; neighbours 1 O at 1.00 Å
H ×4 at 0.3891 0.8939 0.7669; neighbours 1 O at 0.97 Å
H ×4 at 0.4477 0.0651 0.8077; neighbours 1 O at 0.97 Å
H ×4 at 0.2056 0.2573 0.8634; neighbours 1 O at 0.97 Å
H ×4 at 0.3633 0.2145 0.8840; neighbours 1 O at 0.97 Å
H ×4 at 0.3786 0.0275 0.0193; neighbours 1 N at 1.02 Å
H ×4 at 0.2495 0.0819 0.0447; neighbours 1 N at 1.02 Å
H ×4 at 0.4176 0.1336 0.0989; neighbours 1 N at 1.03 Å
H ×4 at 0.3316 0.2313 0.0157; neighbours 1 N at 1.02 Å
H ×4 at 0.6284 0.9506 0.7820; neighbours 1 N at 1.03 Å
H ×4 at 0.7518 0.1036 0.8046; neighbours 1 N at 1.03 Å
H ×4 at 0.7017 0.0018 0.7226; neighbours 1 N at 1.03 Å
H ×4 at 0.7973 0.8978 0.8023; neighbours 1 N at 1.02 Å
N ×4 at 0.3438 0.1197 0.0448; neighbours 4 H at 1.02 Å
N ×4 at 0.7204 0.9874 0.7779; neighbours 4 H at 1.02 Å
O ×4 at 0.0605 0.3953 0.8066; neighbours 1 O at 1.45 Å, 1 Mo at 1.94 Å
O ×4 at 0.9344 0.2893 0.7765; neighbours 1 O at 1.45 Å, 1 Mo at 1.95 Å
O ×4 at 0.8373 0.6238 0.7883; neighbours 1 Mo at 1.69 Å
O ×4 at 0.7512 0.3290 0.8303; neighbours 2 Mo at 1.93–1.98 Å
O ×4 at 0.0303 0.2645 0.9352; neighbours 2 Mo at 1.76–2.26 Å
O ×4 at 0.5933 0.6071 0.8402; neighbours 1 Mo at 1.70 Å
O ×4 at 0.5110 0.2846 0.8555; neighbours 1 Mo at 1.72 Å
O ×4 at 0.6541 0.4958 0.9820; neighbours 2 Mo at 1.88–1.95 Å
O ×4 at 0.7956 0.2261 0.9730; neighbours 3 Mo at 1.85–2.32 Å
O ×4 at 0.5832 0.1760 0.0207; neighbours 1 Mo at 1.72 Å
O ×4 at 0.6802 0.4272 0.1272; neighbours 1 Mo at 1.70 Å
O ×4 at 0.8319 0.1257 0.1301; neighbours 2 H at 0.98–1.00 Å, 1 Mo at 2.16 Å
O ×4 at 0.9165 0.4006 0.0866; neighbours 3 Mo at 1.96–2.10 Å
O ×4 at 0.0777 0.1164 0.0695; neighbours 1 Mo at 1.70 Å
O ×4 at 0.1215 0.4727 0.0640; neighbours 4 Mo at 2.02–2.42 Å
O ×4 at 0.4698 0.9450 0.8072; neighbours 2 H at 0.97 Å
O ×4 at 0.2808 0.1773 0.8913; neighbours 2 H at 0.97 Å
Volume 362.4 Å³ per formula unit, formation energy -4634 kJ/mol

---

### PdMoH12N4O4
Space group I4_1/amd (No. 141), 88 atoms in the conventional cell, origin choice 2
Cell: a = 7.408 Å, c = 15.576 Å
Mo ×4 at 0.5000 0.2500 0.1250; neighbours 4 O at 1.77 Å
H ×16 at 0.6905 0.7500 0.0596; neighbours 1 N at 1.03 Å
H ×32 at 0.6674 0.8608 0.1514; neighbours 1 N at 1.02 Å
Pd ×4 at 0.0000 0.7500 0.1250; neighbours 4 N at 2.04 Å
N ×16 at 0.7251 0.7500 0.1235; neighbours 3 H at 1.02 Å, 1 Pd at 2.04 Å
O ×16 at 0.5000 0.0541 0.1899; neighbours 1 Mo at 1.77 Å
Volume 213.7 Å³ per formula unit, formation energy -1564 kJ/mol

---

### Na2Ni4Mo4H5O20
Space group P1 (No. 1), 35 atoms in the conventional cell
Cell: a = 6.050 Å, b = 8.743 Å, c = 9.187 Å, α = 73.50 °, β = 84.56 °, γ = 72.10 °
Na ×1 at 0.4335 0.0480 0.5213; neighbours 8 O at 2.27–2.86 Å
Na ×1 at 0.9659 0.5141 0.9492; neighbours 7 O at 2.27–2.79 Å
Ni ×1 at 0.3464 0.6945 0.2414; neighbours 5 O at 1.97–2.16 Å
Ni ×1 at 0.5624 0.9625 0.9155; neighbours 3 O at 1.79–2.01 Å, 1 Mo at 2.49 Å
Ni ×1 at 0.1127 0.4230 0.6154; neighbours 3 O at 1.85–2.01 Å, 1 Mo at 2.55 Å
Ni ×1 at 0.8760 0.1692 0.7634; neighbours 5 O at 1.97–2.04 Å
Mo ×1 at 0.6522 0.1653 0.1309; neighbours 4 O at 1.69–1.88 Å
Mo ×1 at 0.1546 0.7146 0.5642; neighbours 5 O at 1.70–2.05 Å, 1 Ni at 2.55 Å
Mo ×1 at 0.7841 0.3587 0.3839; neighbours 5 O at 1.70–2.32 Å
Mo ×1 at 0.3151 0.7898 0.8903; neighbours 6 O at 1.76–2.16 Å, 1 Ni at 2.49 Å
H ×1 at 0.6031 0.6135 0.7611; neighbours 1 O at 0.97 Å
H ×1 at 0.1533 0.2172 0.2696; neighbours 1 O at 0.97 Å
H ×1 at 0.1970 0.2291 0.8733; neighbours 1 O at 0.97 Å
H ×1 at 0.7534 0.9760 0.6785; neighbours 1 O at 0.97 Å
H ×1 at 0.3162 0.4089 0.0936; neighbours 1 O at 1.01 Å
O ×1 at 0.2824 0.8507 0.3745; neighbours 1 O at 1.49 Å, 1 Ni at 2.01 Å, 1 Mo at 2.05 Å, 1 Na at 2.86 Å
O ×1 at 0.6810 0.5668 0.2803; neighbours 1 Mo at 1.74 Å, 1 Ni at 2.00 Å
O ×1 at 0.0989 0.2238 0.3713; neighbours 1 H at 0.97 Å, 1 Mo at 1.92 Å, 1 Na at 2.40 Å
O ×1 at 0.0605 0.2995 0.8149; neighbours 1 H at 0.97 Å, 2 Ni at 1.90–1.99 Å, 1 Na at 2.43 Å
O ×1 at 0.3863 0.8609 0.0526; neighbours 2 Ni at 1.79–1.97 Å, 1 Mo at 1.90 Å
O ×1 at 0.0715 0.7196 0.0418; neighbours 1 O at 1.50 Å, 1 Mo at 2.04 Å, 1 Na at 2.46 Å
O ×1 at 0.1447 0.9668 0.7594; neighbours 1 Mo at 1.76 Å, 1 Ni at 2.01 Å, 1 Na at 2.74 Å
O ×1 at 0.4270 0.7926 0.5127; neighbours 1 O at 1.49 Å, 1 Mo at 1.94 Å, 1 Na at 2.27 Å
O ×1 at 0.1980 0.5677 0.4457; neighbours 2 Ni at 1.85–2.16 Å, 1 Mo at 1.85 Å
O ×1 at 0.3379 0.2890 0.0940; neighbours 1 H at 1.01 Å, 1 Mo at 1.88 Å, 1 Na at 2.66 Å
O ×1 at 0.6277 0.6744 0.8283; neighbours 1 H at 0.97 Å, 1 Mo at 1.97 Å, 1 Na at 2.27 Å
O ×1 at 0.8338 0.3647 0.5728; neighbours 1 Mo at 1.81 Å, 2 Ni at 2.01–2.04 Å
O ×1 at 0.5615 0.2722 0.4084; neighbours 1 Mo at 1.70 Å, 1 Na at 2.27 Å
O ×1 at 0.6698 0.0022 0.2857; neighbours 1 Mo at 1.69 Å, 1 Na at 2.54 Å
O ×1 at 0.8046 0.3017 0.1506; neighbours 2 Mo at 1.77–2.32 Å, 1 Na at 2.58 Å
O ×1 at 0.7632 0.0799 0.9756; neighbours 1 Mo at 1.78 Å, 2 Ni at 2.01 Å
O ×1 at 0.2995 0.5887 0.0838; neighbours 1 O at 1.50 Å, 1 Ni at 2.01 Å, 1 Mo at 2.13 Å, 1 Na at 2.79 Å
O ×1 at 0.8791 0.8437 0.5617; neighbours 1 Mo at 1.70 Å, 1 Na at 2.73 Å
O ×1 at 0.2427 0.6350 0.7657; neighbours 2 Mo at 1.85–2.16 Å, 1 Na at 2.51 Å
O ×1 at 0.6536 0.0658 0.7183; neighbours 1 H at 0.97 Å, 2 Ni at 1.89–1.97 Å, 1 Na at 2.41 Å
Volume 443.4 Å³ per formula unit, formation energy -4552 kJ/mol